# Crystal structures (computed, from a machine-learned potential, ±0.05 eV/atom)

### CaZn2
Space group P6_3/mmc (No. 194), 12 atoms in the conventional cell
Cell: a = 5.595 Å, c = 8.901 Å
Ca ×4 at 0.3333 0.6667 0.0588; neighbours 12 Zn at 3.19–3.27 Å, 4 Ca at 3.40 Å
Zn ×2 at 0.0000 0.0000 0.0000; neighbours 6 Zn at 2.75 Å, 6 Ca at 3.27 Å
Zn ×6 at 0.8334 0.6669 0.2500; neighbours 6 Zn at 2.75–2.80 Å, 6 Ca at 3.19–3.27 Å
Volume 60.3 Å³ per formula unit, formation energy -0.234 eV/atom
Same arrangement of atoms: PrOs2, DyOs2, Be2W, TmOs2

### Cu2YS2
Space group P-3m1 (No. 164), 5 atoms in the conventional cell
Cell: a = 3.834 Å, c = 6.562 Å
Y ×1 at 0.0000 0.0000 0.0000; neighbours 6 S at 2.79 Å
Cu ×2 at 0.6667 0.3333 0.6339; neighbours 4 S at 2.32–2.46 Å
S ×2 at 0.6667 0.3333 0.2588; neighbours 4 Cu at 2.32–2.46 Å, 3 Y at 2.79 Å
Volume 83.5 Å³ per formula unit, formation energy -1.017 eV/atom
Same arrangement of atoms: CdCu2Se2, Zn2InN2, MgZn2Sb2

### Na3AlSnSiP2O12
Space group Cc (No. 9), 80 atoms in the conventional cell
Cell: a = 15.219 Å, b = 8.646 Å, c = 9.076 Å, β = 126.33 °
Na ×4 at 0.7472 0.2733 0.4888; neighbours 6 O at 2.29–2.70 Å
Na ×4 at 0.9956 0.3717 0.7427; neighbours 8 O at 2.34–2.78 Å
Na ×4 at 0.3315 0.5613 0.8797; neighbours 8 O at 2.30–2.92 Å
Al ×4 at 0.8940 0.2780 0.3292; neighbours 5 O at 1.74–1.97 Å
Si ×4 at 0.8577 0.5933 0.4558; neighbours 4 O at 1.60–1.63 Å
Sn ×4 at 0.6017 0.7472 0.1486; neighbours 6 O at 1.95–2.10 Å
P ×4 at 0.9922 0.0251 0.7755; neighbours 4 O at 1.51–1.55 Å
P ×4 at 0.6474 0.1063 0.0432; neighbours 4 O at 1.52–1.56 Å
O ×4 at 0.8540 0.4085 0.4325; neighbours 1 Si at 1.61 Å, 1 Al at 1.79 Å, 2 Na at 2.29–2.34 Å
O ×4 at 0.6609 0.9279 0.0755; neighbours 1 P at 1.56 Å, 1 Sn at 2.10 Å, 3 Na at 2.42–2.59 Å
O ×4 at 0.0473 0.9323 0.7079; neighbours 1 P at 1.53 Å, 1 Sn at 1.98 Å, 1 Na at 2.84 Å
O ×4 at 0.9466 0.9169 0.8482; neighbours 1 P at 1.53 Å, 1 Al at 1.83 Å, 1 Na at 2.30 Å
O ×4 at 0.7495 0.1822 0.2066; neighbours 1 P at 1.52 Å, 1 Al at 1.96 Å, 2 Na at 2.48–2.70 Å
O ×4 at 0.7540 0.6827 0.2844; neighbours 1 Si at 1.61 Å, 1 Sn at 1.95 Å, 2 Na at 2.41–2.65 Å
O ×4 at 0.1374 0.6210 0.8640; neighbours 1 P at 1.55 Å, 1 Sn at 2.04 Å, 2 Na at 2.78–2.92 Å
O ×4 at 0.8778 0.6248 0.6472; neighbours 1 Si at 1.60 Å, 1 Al at 1.74 Å, 1 Na at 2.63 Å
O ×4 at 0.5457 0.1626 0.0213; neighbours 1 P at 1.52 Å, 1 Al at 1.97 Å, 1 Na at 2.55 Å
O ×4 at 0.9562 0.6710 0.4589; neighbours 1 Si at 1.63 Å, 1 Sn at 1.96 Å, 2 Na at 2.39–2.80 Å
O ×4 at 0.9011 0.1217 0.6208; neighbours 1 P at 1.51 Å, 3 Na at 2.30–2.47 Å
O ×4 at 0.0823 0.1317 0.9291; neighbours 1 P at 1.55 Å, 1 Sn at 2.09 Å, 2 Na at 2.38–2.50 Å
Volume 240.5 Å³ per formula unit, formation energy -2.657 eV/atom

### Bi2CO5
Space group Imm2 (No. 44), 16 atoms in the conventional cell
Cell: a = 3.620 Å, b = 13.196 Å, c = 4.344 Å
Bi ×4 at 0.5000 0.8422 0.9795; neighbours 8 O at 2.20–2.91 Å
C ×2 at 0.0000 0.0000 0.4878; neighbours 3 O at 1.27–1.29 Å
O ×4 at 0.0000 0.0858 0.6312; neighbours 1 C at 1.29 Å, 2 Bi at 2.54 Å
O ×2 at 0.0000 0.0000 0.1958; neighbours 1 C at 1.27 Å, 4 Bi at 2.91 Å
O ×4 at 0.0000 0.7446 0.0477; neighbours 4 Bi at 2.20–2.72 Å
Volume 103.8 Å³ per formula unit, formation energy -1.335 eV/atom

### MgNi2Mn4O8
Space group C2/m (No. 12), 30 atoms in the conventional cell
Cell: a = 10.171 Å, b = 5.826 Å, c = 6.468 Å, β = 124.77 °
Mg ×2 at 0.5000 0.5000 0.0000; neighbours 6 O at 2.08 Å
Mn ×4 at 0.8232 0.0000 0.5334; neighbours 4 O at 1.92–2.17 Å
Mn ×2 at 0.5000 0.0000 0.5000; neighbours 6 O at 2.12–2.30 Å
Mn ×2 at 0.5000 0.0000 0.0000; neighbours 6 O at 1.88–1.97 Å
Ni ×4 at 0.2500 0.7500 0.0000; neighbours 6 O at 1.96–2.15 Å
O ×4 at 0.2492 0.0000 0.2304; neighbours 2 Mn at 2.04–2.12 Å, 1 Mg at 2.08 Å, 2 Ni at 2.09 Å
O ×8 at 0.5069 0.7627 0.2226; neighbours 3 Mn at 1.97–2.30 Å, 1 Mg at 2.08 Å, 1 Ni at 2.15 Å
O ×4 at 0.2759 0.0000 0.8230; neighbours 2 Mn at 1.88–1.92 Å, 2 Ni at 1.96 Å
Volume 157.4 Å³ per formula unit, formation energy -1.856 eV/atom

### LiCu6OF11
Space group P1 (No. 1), 19 atoms in the conventional cell
Cell: a = 4.828 Å, b = 5.394 Å, c = 8.072 Å, α = 83.80 °, β = 88.38 °, γ = 88.49 °
Li ×1 at 0.4756 0.1879 0.8064; neighbours 5 F at 1.82–2.30 Å, 1 O at 1.93 Å
Cu ×1 at 0.0134 0.0103 0.0063; neighbours 6 F at 1.86–2.33 Å
Cu ×1 at 0.5401 0.5283 0.9887; neighbours 1 O at 1.92 Å, 5 F at 1.96–2.32 Å
Cu ×1 at 0.9564 0.3352 0.6657; neighbours 1 O at 1.91 Å, 5 F at 1.93–2.28 Å
Cu ×1 at 0.4831 0.7937 0.6557; neighbours 1 O at 1.85 Å, 5 F at 1.98–2.24 Å
Cu ×1 at 0.5061 0.1793 0.3250; neighbours 5 F at 1.88–2.27 Å
Cu ×1 at 0.0091 0.6737 0.3319; neighbours 6 F at 1.93–2.23 Å
O ×1 at 0.6488 0.5075 0.7601; neighbours 3 Cu at 1.85–1.92 Å, 1 Li at 1.93 Å
F ×1 at 0.1681 0.3069 0.9110; neighbours 1 Li at 1.82 Å, 3 Cu at 1.86–2.32 Å
F ×1 at 0.7957 0.0227 0.7516; neighbours 1 Li at 1.83 Å, 3 Cu at 1.93–2.33 Å
F ×1 at 0.3345 0.8385 0.9158; neighbours 3 Cu at 1.95–2.24 Å, 1 Li at 2.11 Å
F ×1 at 0.2936 0.1232 0.6069; neighbours 1 Li at 1.92 Å, 2 Cu at 1.98–2.04 Å
F ×1 at 0.1532 0.6214 0.5544; neighbours 3 Cu at 1.93–2.09 Å
F ×1 at 0.8106 0.3688 0.3975; neighbours 3 Cu at 1.94–2.28 Å
F ×1 at 0.6631 0.8817 0.4272; neighbours 3 Cu at 1.88–2.16 Å
F ×1 at 0.3645 0.4819 0.2123; neighbours 3 Cu at 1.90–2.23 Å
F ×1 at 0.6817 0.1912 0.0599; neighbours 3 Cu at 1.92–2.27 Å, 1 Li at 2.30 Å
F ×1 at 0.1966 0.9856 0.2632; neighbours 3 Cu at 1.95–2.27 Å
F ×1 at 0.8643 0.7119 0.1103; neighbours 3 Cu at 1.88–2.18 Å
Volume 208.9 Å³ per formula unit, formation energy -1.827 eV/atom

### ZrSiO
Space group P4/nmm (No. 129), 6 atoms in the conventional cell, origin choice 2
Cell: a = 3.278 Å, c = 7.277 Å
Zr ×2 at 0.2500 0.2500 0.6903; neighbours 5 O at 2.19–2.39 Å, 4 Si at 2.79 Å
Si ×2 at 0.7500 0.2500 0.0000; neighbours 4 Si at 2.32 Å, 4 Zr at 2.79 Å
O ×2 at 0.2500 0.2500 0.3891; neighbours 5 Zr at 2.19–2.39 Å
Volume 39.1 Å³ per formula unit, formation energy -1.944 eV/atom

### TiO2
Space group P1 (No. 1), 90 atoms in the conventional cell
Cell: a = 10.054 Å, b = 10.108 Å, c = 10.426 Å, α = 89.22 °, β = 86.54 °, γ = 87.87 °
Ti: neighbours 4 to 7 O at 1.70–2.76 Å, 0 to 2 Ti at 2.79–2.89 Å
O: neighbours 2 to 4 Ti at 1.70–2.76 Å
Volume 35.2 Å³ per formula unit, formation energy -3.084 eV/atom